Relaxed crystal structures (calculated, from a machine-learned potential, ±5 kJ/mol per atom)

### Cr3N2
Space group I4/mmm (No. 139), 10 atoms in the conventional cell
Cell: a = 2.871 Å, c = 11.645 Å
Cr ×2 at 0.0000 0.0000 0.0000
Cr ×4 at 0.5000 0.5000 0.1578
N ×4 at 0.5000 0.5000 0.3339
Volume 48.0 Å³ per formula unit, formation energy -198 kJ/mol
Same arrangement of atoms: Mn3N2

### NiIn
Space group Pm-3m (No. 221), 2 atoms in the conventional cell
Cell: a = 3.099 Å
In ×1 at 0.5000 0.5000 0.5000
Ni ×1 at 0.0000 0.0000 0.0000
Volume 29.8 Å³ per formula unit, formation energy -40 kJ/mol
Same arrangement of atoms: LaV, MnCo, TiFe, MnRh

### V2CrW
Space group P4/mmm (No. 123), 4 atoms in the conventional cell
Cell: a = 4.257 Å, c = 3.019 Å
V ×2 at 0.0000 0.5000 0.0000
Cr ×1 at 0.5000 0.5000 0.5000
W ×1 at 0.0000 0.0000 0.5000
Volume 54.7 Å³ per formula unit, formation energy -4 kJ/mol
Same arrangement of atoms: HfTiRu2, Ta2TcRu, Ta2MnTc, Ti2MoTc

### EuHfSnNbO6
Space group F-43m (No. 216), 40 atoms in the conventional cell
Cell: a = 8.122 Å
Eu ×4 at 0.5000 0.5000 0.0000
Hf ×4 at 0.7500 0.7500 0.2500
Nb ×4 at 0.7500 0.2500 0.2500
Sn ×4 at 0.5000 0.5000 0.5000
O ×24 at 0.0036 0.7500 0.2500
Volume 134.0 Å³ per formula unit, formation energy -2716 kJ/mol
Same arrangement of atoms: SrEuDyCrO6, BaSrDySbO6, NaEuInNbO6, NaBaPrBiO6

### CoCr2Se4
Space group C2/m (No. 12), 14 atoms in the conventional cell
Cell: a = 12.709 Å, b = 3.610 Å, c = 6.207 Å, β = 118.22 °
Cr ×4 at 0.7593 0.5000 0.2795
Co ×2 at 0.0000 0.0000 0.0000
Se ×4 at 0.6303 0.0000 0.9719
Se ×4 at 0.6151 0.5000 0.4470
Volume 125.5 Å³ per formula unit, formation energy -404 kJ/mol

### Na3Li3Fe2C2P2O14
Space group P1 (No. 1), 52 atoms in the conventional cell
Cell: a = 6.512 Å, b = 8.644 Å, c = 9.992 Å, α = 92.76 °, β = 90.97 °, γ = 90.21 °
Na ×1 at 0.2363 0.0848 0.1144
Na ×1 at 0.2313 0.0884 0.6109
Na ×1 at 0.9959 0.2603 0.8708
Na ×1 at 0.4952 0.2527 0.8814
Na ×1 at 0.5071 0.7511 0.1272
Na ×1 at 0.5071 0.7436 0.6265
Li ×1 at 0.0060 0.2717 0.3730
Li ×1 at 0.4471 0.2924 0.3772
Li ×1 at 0.9889 0.7291 0.1225
Li ×1 at 0.9853 0.7239 0.6317
Li ×1 at 0.7841 0.9030 0.3839
Li ×1 at 0.7622 0.8920 0.8883
Fe ×1 at 0.7566 0.3566 0.1195
Fe ×1 at 0.7454 0.3444 0.5990
Fe ×1 at 0.2379 0.6610 0.3893
Fe ×1 at 0.2457 0.6457 0.8907
P ×1 at 0.2458 0.4166 0.1498
P ×1 at 0.2430 0.4179 0.6342
P ×1 at 0.7511 0.5926 0.3525
P ×1 at 0.7526 0.5873 0.8578
C ×1 at 0.7732 0.0458 0.1460
C ×1 at 0.7619 0.0419 0.6472
C ×1 at 0.2497 0.9571 0.3569
C ×1 at 0.2409 0.9363 0.8539
O ×1 at 0.2496 0.1053 0.3500
O ×1 at 0.2406 0.0823 0.8399
O ×1 at 0.7543 0.0710 0.0204
O ×1 at 0.7701 0.0669 0.5221
O ×1 at 0.7807 0.1614 0.2326
O ×1 at 0.7396 0.1595 0.7309
O ×1 at 0.0673 0.3178 0.0921
O ×1 at 0.4411 0.3239 0.1173
O ×1 at 0.0569 0.3183 0.5849
O ×1 at 0.4319 0.3282 0.5804
O ×1 at 0.2278 0.4339 0.3048
O ×1 at 0.7429 0.4274 0.4024
O ×1 at 0.2514 0.4291 0.7887
O ×1 at 0.7410 0.4320 0.9232
O ×1 at 0.2468 0.5774 0.0926
O ×1 at 0.7858 0.5801 0.2001
O ×1 at 0.2338 0.5806 0.5830
O ×1 at 0.7799 0.5617 0.7051
O ×1 at 0.5533 0.6831 0.3814
O ×1 at 0.9234 0.6938 0.4201
O ×1 at 0.5610 0.6871 0.8842
O ×1 at 0.9313 0.6882 0.9175
O ×1 at 0.2300 0.8667 0.2512
O ×1 at 0.2227 0.8402 0.7519
O ×1 at 0.2667 0.8936 0.4700
O ×1 at 0.2600 0.8817 0.9707
O ×1 at 0.7840 0.9074 0.1865
O ×1 at 0.7757 0.9055 0.6913
Volume 280.8 Å³ per formula unit, formation energy -5496 kJ/mol

### MgTb2Se4
Space group P-1 (No. 2), 28 atoms in the conventional cell
Cell: a = 7.595 Å, b = 9.152 Å, c = 12.165 Å, α = 99.88 °, β = 96.65 °, γ = 92.37 °
Tb ×2 at 0.8604 0.2928 0.6516
Tb ×2 at 0.7490 0.1261 0.9956
Tb ×2 at 0.6284 0.4452 0.3350
Tb ×2 at 0.6398 0.9784 0.3580
Mg ×2 at 0.8649 0.7928 0.6945
Mg ×2 at 0.7570 0.5922 0.9891
Se ×2 at 0.8965 0.3532 0.8808
Se ×2 at 0.8821 0.8345 0.9023
Se ×2 at 0.8515 0.2376 0.4021
Se ×2 at 0.7866 0.7159 0.3519
Se ×2 at 0.7119 0.0015 0.6055
Se ×2 at 0.7035 0.5440 0.5975
Se ×2 at 0.5895 0.9510 0.1335
Se ×2 at 0.5932 0.3959 0.1042
Volume 206.4 Å³ per formula unit, formation energy -1177 kJ/mol

### Tl2Te3O7
Space group P-1 (No. 2), 24 atoms in the conventional cell
Cell: a = 6.810 Å, b = 7.375 Å, c = 9.838 Å, α = 92.09 °, β = 108.98 °, γ = 112.94 °
Tl ×2 at 0.8833 0.1502 0.8271
Tl ×2 at 0.2957 0.0371 0.5673
Te ×2 at 0.4856 0.2120 0.9815
Te ×2 at 0.1279 0.3523 0.2295
Te ×2 at 0.2670 0.5142 0.6629
O ×2 at 0.0500 0.4686 0.3677
O ×2 at 0.5593 0.4598 0.6910
O ×2 at 0.1522 0.1428 0.3188
O ×2 at 0.3456 0.8976 0.8778
O ×2 at 0.3259 0.5288 0.8695
O ×2 at 0.8907 0.7596 0.3726
O ×2 at 0.7664 0.8445 0.9674
Volume 211.3 Å³ per formula unit, formation energy -1223 kJ/mol